Crystal structure (calculated, machine-learned potential, ±0.7 kcal/mol per atom)

### ZnLaCrBiO6
Space group Pc (No. 7), 20 atoms in the conventional cell
Cell: a = 5.519 Å, b = 7.027 Å, c = 8.695 Å, β = 123.74 °
La ×2 at 0.7429 0.6686 0.7684; neighbours 8 O at 2.32–3.21 Å
Zn ×2 at 0.2932 0.2970 0.8060; neighbours 4 O at 1.89–2.03 Å
Cr ×2 at 0.9593 0.7709 0.4791; neighbours 5 O at 1.76–2.04 Å
Bi ×2 at 0.4900 0.8560 0.0293; neighbours 6 O at 2.06–2.86 Å
O ×2 at 0.1442 0.2311 0.2292; neighbours 1 Cr at 1.82 Å, 1 Bi at 2.30 Å, 2 La at 2.52–3.21 Å
O ×2 at 0.7253 0.0397 0.8499; neighbours 1 Cr at 1.76 Å, 2 Bi at 2.44–2.83 Å, 1 La at 2.72 Å
O ×2 at 0.3279 0.8721 0.5069; neighbours 1 Zn at 2.03 Å, 1 Cr at 2.04 Å, 1 Bi at 2.07 Å, 1 La at 2.58 Å
O ×2 at 0.6749 0.4116 0.9640; neighbours 1 Zn at 1.94 Å, 1 Cr at 1.97 Å, 2 La at 2.52–2.65 Å
O ×2 at 0.1870 0.2784 0.5587; neighbours 1 Zn at 1.89 Å, 1 Bi at 2.06 Å, 1 La at 2.38 Å
O ×2 at 0.9554 0.6272 0.3086; neighbours 1 Cr at 1.78 Å, 1 Zn at 1.95 Å, 1 La at 2.32 Å, 1 Bi at 2.86 Å
Volume 140.2 Å³ per formula unit, formation energy -497 kcal/mol